Relaxed crystal structures (calculated, ±1.2 kcal/mol per atom)

### Sr2CdTl
Space group Fm-3m (No. 225), 16 atoms in the conventional cell
Cell: a = 8.019 Å
Sr ×8 at 0.7500 0.7500 0.2500
Tl ×4 at 0.5000 0.5000 0.5000
Cd ×4 at 0.5000 0.0000 0.5000
Volume 128.9 Å³ per formula unit, formation energy -39 kcal/mol
Same arrangement of atoms: Eu2ZnSn, La2CuZn, Tc2GeSb, Sr2PdPt

### SrCdTl2
Space group Fm-3m (No. 225), 16 atoms in the conventional cell
Cell: a = 7.551 Å
Sr ×4 at 0.0000 0.5000 0.0000
Tl ×8 at 0.2500 0.7500 0.7500
Cd ×4 at 0.0000 0.0000 0.0000
Volume 107.6 Å³ per formula unit, formation energy -28 kcal/mol
Same arrangement of atoms: OsBiSb2, CaYbPb2, BaCaIn2, LiGdTl2

### Sr2Zn3Cd
Space group Cm (No. 8), 12 atoms in the conventional cell
Cell: a = 11.142 Å, b = 4.820 Å, c = 7.835 Å, β = 134.42 °
Sr ×2 at 0.0512 0.5000 0.7998
Sr ×2 at 0.9498 0.5000 0.1994
Zn ×2 at 0.8260 0.0000 0.3952
Zn ×2 at 0.3448 0.5000 0.7827
Zn ×2 at 0.6641 0.5000 0.2213
Cd ×2 at 0.1640 0.0000 0.6016
Volume 150.3 Å³ per formula unit, formation energy -32 kcal/mol

### Sr2ZnCd
Space group Imm2 (No. 44), 8 atoms in the conventional cell
Cell: a = 4.466 Å, b = 9.478 Å, c = 6.419 Å
Sr ×4 at 0.0000 0.7026 0.8133
Zn ×2 at 0.5000 0.5000 0.5674
Cd ×2 at 0.0000 0.5000 0.3052
Volume 135.8 Å³ per formula unit, formation energy -11 kcal/mol

### Sr5ZnCd4
Space group P4/mmm (No. 123), 10 atoms in the conventional cell
Cell: a = 3.986 Å, c = 20.002 Å
Sr ×2 at 0.0000 0.0000 0.0955
Sr ×2 at 0.0000 0.0000 0.2979
Sr ×1 at 0.0000 0.0000 0.5000
Zn ×1 at 0.5000 0.5000 0.0000
Cd ×2 at 0.5000 0.5000 0.1969
Cd ×2 at 0.5000 0.5000 0.3987
Volume 317.7 Å³ per formula unit, formation energy -59 kcal/mol
Same arrangement of atoms: Mg5CeY4

### TbCd3
Space group Cmcm (No. 63), 16 atoms in the conventional cell
Cell: a = 6.810 Å, b = 11.013 Å, c = 4.865 Å
Tb ×4 at 0.5000 0.1466 0.7500
Cd ×8 at 0.7786 0.9112 0.7500
Cd ×4 at 0.5000 0.6709 0.7500
Volume 91.2 Å³ per formula unit, formation energy -28 kcal/mol